## Crystal structures (computed, from a machine-learned potential, ±6 kJ/mol per atom)

CaAl4Si2O11
Space group Cc (No. 9), 72 atoms in the conventional cell
Cell: a = 5.408 Å, b = 9.355 Å, c = 12.618 Å, β = 90.13 °
Ca ×4; neighbours 12 O at 2.57–2.72 Å
Al ×4; neighbours 6 O at 1.85–1.93 Å
Al ×4; neighbours 6 O at 1.86–1.93 Å
Al ×4; neighbours 4 O at 1.71–1.93 Å
Al ×4; neighbours 6 O at 1.86–1.90 Å
Si ×4; neighbours 6 O at 1.75–1.85 Å
Si ×4; neighbours 6 O at 1.75–1.85 Å
O ×4; neighbours 1 Si at 1.75 Å, 2 Al at 1.85–1.87 Å, 1 Ca at 2.67 Å
O ×4; neighbours 1 Si at 1.75 Å, 2 Al at 1.85–1.87 Å, 1 Ca at 2.66 Å
O ×4; neighbours 2 Si at 1.80 Å, 1 Al at 1.90 Å, 1 Ca at 2.70 Å
O ×4; neighbours 1 Si at 1.75 Å, 2 Al at 1.86 Å, 1 Ca at 2.57 Å
O ×4; neighbours 1 Si at 1.75 Å, 2 Al at 1.86 Å, 1 Ca at 2.57 Å
O ×4; neighbours 2 Si at 1.80 Å, 1 Al at 1.92 Å, 1 Ca at 2.58 Å
O ×4; neighbours 3 Al at 1.72–1.93 Å, 2 Ca at 2.70–2.72 Å
O ×4; neighbours 3 Al at 1.71–1.93 Å, 2 Ca at 2.70 Å
O ×4; neighbours 3 Al at 1.71–1.93 Å, 2 Ca at 2.69–2.72 Å
O ×4; neighbours 2 Si at 1.85 Å, 2 Al at 1.90–1.93 Å
O ×4; neighbours 2 Si at 1.78 Å, 1 Al at 1.86 Å
Volume 159.6 Å³ per formula unit, formation energy -5835 kJ/mol

PtN2Cl4
Space group P-1 (No. 2), 14 atoms in the conventional cell
Cell: a = 4.364 Å, b = 6.079 Å, c = 12.023 Å, α = 97.53 °, β = 97.94 °, γ = 98.66 °
Pt ×2; neighbours 2 N at 1.94 Å, 4 Cl at 2.30–2.65 Å
N ×2; neighbours 1 Cl at 1.68 Å, 1 Pt at 1.94 Å
N ×2; neighbours 1 Cl at 1.68 Å, 1 Pt at 1.94 Å
Cl ×2; neighbours 1 Pt at 2.30 Å
Cl ×2; neighbours 1 Pt at 2.31 Å
Cl ×2; neighbours 1 N at 1.68 Å, 1 Pt at 2.63 Å
Cl ×2; neighbours 1 N at 1.68 Å, 1 Pt at 2.65 Å
Volume 154.3 Å³ per formula unit, formation energy 463 kJ/mol

Na7Cu2O6
Space group Cc (No. 9), 60 atoms in the conventional cell
Cell: a = 14.367 Å, b = 5.672 Å, c = 10.698 Å, β = 103.17 °
Na ×4; neighbours 4 O at 2.24–2.41 Å
Na ×4; neighbours 4 O at 2.24–2.38 Å
Na ×4; neighbours 4 O at 2.29–2.53 Å
Na ×4; neighbours 5 O at 2.37–2.66 Å
Na ×4; neighbours 4 O at 2.23–2.37 Å
Na ×4; neighbours 4 O at 2.26–2.37 Å
Na ×4; neighbours 4 O at 2.28–2.44 Å
Cu ×4; neighbours 3 O at 1.84–1.87 Å
Cu ×4; neighbours 3 O at 1.78 Å
O ×4; neighbours 1 Cu at 1.84 Å, 5 Na at 2.26–2.41 Å
O ×4; neighbours 1 Cu at 1.87 Å, 5 Na at 2.25–2.37 Å
O ×4; neighbours 1 Cu at 1.87 Å, 5 Na at 2.23–2.66 Å
O ×4; neighbours 1 Cu at 1.78 Å, 4 Na at 2.28–2.38 Å
O ×4; neighbours 1 Cu at 1.78 Å, 5 Na at 2.34–2.53 Å
O ×4; neighbours 1 Cu at 1.78 Å, 5 Na at 2.33–2.46 Å
Volume 212.2 Å³ per formula unit, formation energy -1833 kJ/mol

TbPdGe
Space group C2/m (No. 12), 12 atoms in the conventional cell
Cell: a = 10.337 Å, b = 4.315 Å, c = 6.988 Å, β = 132.11 °
Tb ×4; neighbours 6 Pd at 3.03–3.20 Å, 6 Ge at 3.03–3.24 Å, 6 Tb at 3.43–4.32 Å
Ge ×4; neighbours 3 Pd at 2.50–2.72 Å, 1 Ge at 2.56 Å, 6 Tb at 3.03–3.24 Å
Pd ×4; neighbours 3 Ge at 2.50–2.72 Å, 1 Pd at 2.82 Å, 6 Tb at 3.03–3.20 Å
Volume 57.8 Å³ per formula unit, formation energy -285 kJ/mol

SnGeP2SO12
Space group P1 (No. 1), 102 atoms in the conventional cell
Cell: a = 8.082 Å, b = 8.119 Å, c = 22.026 Å, α = 90.28 °, β = 90.11 °, γ = 119.75 °
Sn: neighbours 6 O at 1.95–2.11 Å
Ge: neighbours 6 O at 1.79–1.99 Å
P: neighbours 4 O at 1.52–1.54 Å
S: neighbours 4 O at 1.45–1.47 Å
O: neighbours 0 to 1 P at 1.52–1.54 Å, 0 to 1 Sn at 1.95–2.11 Å, 0 to 1 S at 1.45–1.47 Å, 0 to 1 Ge at 1.79–1.99 Å
Volume 209.1 Å³ per formula unit, formation energy -3380 kJ/mol

LiNi2H3P4O14
Space group Cc (No. 9), 96 atoms in the conventional cell
Cell: a = 10.920 Å, b = 12.670 Å, c = 8.855 Å, β = 123.26 °
Li ×4; neighbours 4 O at 1.90–2.01 Å
Ni ×4; neighbours 6 O at 2.02–2.10 Å
Ni ×4; neighbours 6 O at 2.02–2.11 Å
P ×4; neighbours 4 O at 1.50–1.60 Å
P ×4; neighbours 4 O at 1.50–1.59 Å
P ×4; neighbours 4 O at 1.49–1.57 Å
P ×4; neighbours 4 O at 1.50–1.57 Å
H ×4; neighbours 1 O at 1.02 Å
H ×4; neighbours 1 O at 1.00 Å
H ×4; neighbours 1 O at 0.99 Å
O ×4; neighbours 1 P at 1.49 Å, 1 Ni at 2.10 Å
O ×4; neighbours 2 P at 1.57–1.59 Å
O ×4; neighbours 1 P at 1.51 Å, 2 Ni at 2.03–2.11 Å
O ×4; neighbours 1 P at 1.50 Å, 1 Li at 1.90 Å
O ×4; neighbours 1 H at 1.02 Å, 1 P at 1.56 Å, 1 Li at 2.01 Å
O ×4; neighbours 1 H at 1.00 Å, 1 P at 1.53 Å
O ×4; neighbours 1 P at 1.51 Å, 1 Ni at 2.06 Å
O ×4; neighbours 1 P at 1.53 Å, 2 Ni at 2.02–2.05 Å
O ×4; neighbours 1 P at 1.50 Å, 1 Li at 1.96 Å, 1 Ni at 2.02 Å
O ×4; neighbours 1 P at 1.51 Å, 2 Ni at 2.05–2.07 Å
O ×4; neighbours 1 P at 1.50 Å, 1 Li at 1.95 Å, 1 Ni at 2.03 Å
O ×4; neighbours 1 P at 1.51 Å, 2 Ni at 2.02–2.08 Å
O ×4; neighbours 2 P at 1.57–1.60 Å
O ×4; neighbours 1 H at 0.99 Å, 1 P at 1.54 Å
Volume 256.1 Å³ per formula unit, formation energy -4881 kJ/mol

MoO3
Space group P1 (No. 1), 16 atoms in the conventional cell
Cell: a = 5.159 Å, b = 5.387 Å, c = 8.167 Å, α = 108.65 °, β = 98.40 °, γ = 92.69 °
Mo ×1; neighbours 5 O at 1.75–2.26 Å
Mo ×1; neighbours 6 O at 1.71–2.11 Å
Mo ×1; neighbours 6 O at 1.74–2.20 Å
Mo ×1; neighbours 6 O at 1.72–2.12 Å
O ×1; neighbours 2 Mo at 1.72–2.20 Å
O ×1; neighbours 2 Mo at 1.84–2.00 Å
O ×1; neighbours 2 Mo at 1.78–2.07 Å
O ×1; neighbours 2 Mo at 1.75–2.06 Å
O ×1; neighbours 2 Mo at 1.71–2.26 Å
O ×1; neighbours 2 Mo at 1.80–2.01 Å
O ×1; neighbours 2 Mo at 1.74–2.12 Å
O ×1; neighbours 1 O at 1.49 Å, 1 Mo at 1.94 Å
O ×1; neighbours 2 Mo at 1.75–2.11 Å
O ×1; neighbours 2 Mo at 1.80–2.03 Å
O ×1; neighbours 2 Mo at 1.84–1.89 Å
O ×1; neighbours 1 O at 1.49 Å, 2 Mo at 2.02–2.11 Å
Volume 52.9 Å³ per formula unit, formation energy -655 kJ/mol

ThZr2
Space group I4/mmm (No. 139), 6 atoms in the conventional cell
Cell: a = 3.308 Å, c = 14.239 Å
Th ×2; neighbours 8 Th at 3.31–4.68 Å, 10 Zr at 3.43–4.62 Å
Zr ×4; neighbours 8 Zr at 3.15–3.31 Å, 5 Th at 3.43–4.62 Å
Volume 77.9 Å³ per formula unit, formation energy 26 kJ/mol